Relaxed crystal structures (calculated, ±0.05 eV/atom)

### Ti6Ge5
Space group Immm (No. 71), 44 atoms in the conventional cell
Cell: a = 5.399 Å, b = 8.391 Å, c = 15.769 Å
Ti ×4; neighbours 7 Ge at 2.69–2.84 Å, 8 Ti at 2.91–3.41 Å
Ti ×4; neighbours 6 Ti at 2.66–3.07 Å, 6 Ge at 2.70–2.96 Å
Ti ×8; neighbours 6 Ge at 2.57–2.81 Å, 6 Ti at 2.70–2.91 Å
Ti ×8; neighbours 6 Ge at 2.64–2.82 Å, 8 Ti at 2.79–3.61 Å
Ge ×4; neighbours 9 Ti at 2.70–2.96 Å
Ge ×4; neighbours 8 Ti at 2.57–2.84 Å
Ge ×4; neighbours 1 Ge at 2.52 Å, 6 Ti at 2.70–2.74 Å
Ge ×8; neighbours 7 Ti at 2.68–2.82 Å
Volume 178.6 Å³ per formula unit, formation energy -0.544 eV/atom

### Ti5Ge3
Space group P6_3/mcm (No. 193), 16 atoms in the conventional cell
Cell: a = 7.534 Å, c = 5.207 Å
Ti ×6; neighbours 5 Ge at 2.58–2.81 Å, 10 Ti at 3.16–3.26 Å
Ti ×4; neighbours 8 Ti at 2.60–3.16 Å, 6 Ge at 2.67 Å
Ge ×6; neighbours 9 Ti at 2.58–2.81 Å
Volume 128.0 Å³ per formula unit, formation energy -0.738 eV/atom

* * *

Relaxed crystal structure (±0.05 eV per atom)

### V3Ge
Space group Pm-3n (No. 223), 8 atoms in the conventional cell
Cell: a = 4.760 Å
V ×6 at 0.5000 0.2500 0.0000; neighbours 10 V at 2.38–2.92 Å, 4 Ge at 2.66 Å
Ge ×2 at 0.5000 0.5000 0.5000; neighbours 12 V at 2.66 Å
Volume 53.9 Å³ per formula unit, formation energy -1.48 eV per formula unit
Same arrangement of atoms: V3Co, Ti3Sb, Zr3Sn, Mo3Al

* * *

Crystal structures of LiVGeO5 (±5 kJ/mol)

a) P2_1/m, 94.8 Å³ per formula unit, energy above the lowest 0.0 kJ/mol; a = 4.615 Å, b = 6.341 Å, c = 6.494 Å, β = 93.7 °
   Li (0.000, 0.000, 0.000): 6 O at 1.98–2.37 Å
   V (0.615, 0.750, 0.253): 5 O at 1.60–2.05 Å
   Ge (0.516, 0.250, 0.245): 4 O at 1.73 Å
   O (0.337, 0.250, 0.475): 1 Ge at 1.75 Å, 1 V at 1.77 Å
   O (0.270, 0.750, 0.204): 1 V at 1.60 Å, 2 Li at 2.37 Å
   O (0.738, 0.472, 0.232): 1 Ge at 1.75 Å, 1 V at 1.86 Å, 1 Li at 2.00 Å
   O (0.253, 0.250, 0.041): 1 Ge at 1.73 Å, 2 Li at 1.98 Å, 1 V at 2.05 Å

b) Cmme, 93.1 Å³ per formula unit, energy above the lowest 16.8 kJ/mol; a = 9.000 Å, b = 9.129 Å, c = 4.532 Å
   Li (0.250, 0.750, 0.000): 4 O at 2.00 Å
   V (0.500, 0.750, 0.616): 5 O at 1.60–1.87 Å
   Ge (0.250, 0.000, 0.500): 4 O at 1.74 Å
   O (0.144, 0.887, 0.272): 1 Ge at 1.74 Å, 1 V at 1.87 Å, 1 Li at 2.00 Å
   O (0.500, 0.750, 0.264): 1 V at 1.60 Å